Crystal structures (calculated, ±1.2 kcal/mol per atom)

### LiMn6O4F8
Space group P1 (No. 1), 19 atoms in the conventional cell
Cell: a = 4.931 Å, b = 5.443 Å, c = 7.881 Å, α = 89.45 °, β = 87.14 °, γ = 88.90 °
Li ×1 at 0.0391 0.2996 0.1434; neighbours 4 F at 1.84–2.03 Å, 1 O at 1.89 Å
Mn ×1 at 0.5152 0.4636 0.9863; neighbours 4 F at 2.09–2.26 Å, 2 O at 2.12–2.14 Å
Mn ×1 at 0.5234 0.8659 0.6540; neighbours 3 O at 1.81–2.07 Å, 3 F at 2.02–2.20 Å
Mn ×1 at 0.4937 0.1929 0.3387; neighbours 2 O at 1.82–1.94 Å, 4 F at 1.98–2.18 Å
Mn ×1 at 0.9638 0.3621 0.6758; neighbours 2 O at 1.82–1.86 Å, 4 F at 1.94–2.20 Å
Mn ×1 at 0.0237 0.7097 0.3467; neighbours 4 F at 2.04–2.18 Å, 2 O at 2.15–2.18 Å
Mn ×1 at 0.9257 0.9009 0.9235; neighbours 4 F at 2.03–2.44 Å, 2 O at 2.05–2.21 Å
O ×1 at 0.7312 0.1147 0.7505; neighbours 3 Mn at 1.86–2.05 Å
O ×1 at 0.7534 0.6025 0.7771; neighbours 4 Mn at 1.82–2.21 Å
O ×1 at 0.6626 0.9052 0.4386; neighbours 3 Mn at 1.81–2.15 Å
O ×1 at 0.3329 0.4575 0.2389; neighbours 3 Mn at 1.82–2.18 Å, 1 Li at 1.89 Å
F ×1 at 0.7960 0.3858 0.4231; neighbours 3 Mn at 1.98–2.20 Å
F ×1 at 0.8576 0.6337 0.1097; neighbours 1 Li at 2.03 Å, 3 Mn at 2.08–2.21 Å
F ×1 at 0.7205 0.1445 0.1050; neighbours 1 Li at 1.84 Å, 3 Mn at 2.12–2.22 Å
F ×1 at 0.2296 0.1409 0.5655; neighbours 3 Mn at 1.94–2.20 Å
F ×1 at 0.3253 0.8102 0.8806; neighbours 3 Mn at 2.02–2.26 Å
F ×1 at 0.2140 0.6274 0.5845; neighbours 3 Mn at 2.02–2.18 Å
F ×1 at 0.2097 0.0029 0.2310; neighbours 1 Li at 1.94 Å, 2 Mn at 1.99–2.04 Å
F ×1 at 0.1688 0.2864 0.9102; neighbours 1 Li at 1.92 Å, 3 Mn at 2.09–2.44 Å
Volume 211.2 Å³ per formula unit, formation energy -1112 kcal/mol

### HgN4S2I2
Space group C2/c (No. 15), 72 atoms in the conventional cell
Cell: a = 12.409 Å, b = 12.435 Å, c = 13.547 Å, β = 90.01 °
Hg ×8 at 0.2497 0.5002 0.4425; neighbours 2 I at 2.56 Å
S ×8 at 0.9252 0.1759 0.3225; neighbours 2 N at 1.62 Å
S ×8 at 0.0742 0.3245 0.3224; neighbours 2 N at 1.62 Å
I ×8 at 0.3959 0.3544 0.4395; neighbours 1 Hg at 2.56 Å
I ×8 at 0.6035 0.1460 0.4409; neighbours 1 Hg at 2.56 Å
N ×8 at 0.2816 0.5322 0.6849; neighbours 1 N at 1.10 Å
N ×8 at 0.2190 0.4696 0.6858; neighbours 1 N at 1.10 Å
N ×4 at 0.5000 0.6038 0.2500; neighbours 2 S at 1.62 Å
N ×8 at 0.8529 0.2503 0.2501; neighbours 2 S at 1.62 Å
N ×4 at 0.5000 0.8968 0.2500; neighbours 2 S at 1.62 Å
Volume 261.3 Å³ per formula unit, formation energy 54 kcal/mol

### RhGa
Space group Pm-3m (No. 221), 2 atoms in the conventional cell
Cell: a = 2.993 Å
Ga ×1 at 0.5000 0.5000 0.5000; neighbours 8 Rh at 2.59 Å, 6 Ga at 2.99 Å
Rh ×1 at 0.0000 0.0000 0.0000; neighbours 8 Ga at 2.59 Å, 6 Rh at 2.99 Å
Volume 26.8 Å³ per formula unit, formation energy -36 kcal/mol

### Y2TeO6
Space group P4_2/mnm (No. 136), 18 atoms in the conventional cell
Cell: a = 4.921 Å, c = 9.974 Å
Y ×4 at 0.5000 0.5000 0.3344; neighbours 6 O at 2.22–2.28 Å
Te ×2 at 0.5000 0.5000 0.0000; neighbours 6 O at 1.92 Å
O ×8 at 0.6825 0.6825 0.1445; neighbours 1 Te at 1.92 Å, 2 Y at 2.22–2.28 Å
O ×4 at 0.7240 0.7240 0.5000; neighbours 1 Te at 1.92 Å, 2 Y at 2.27 Å
Volume 120.8 Å³ per formula unit, formation energy -584 kcal/mol

### CuAsF7
Space group Imma (No. 74), 36 atoms in the conventional cell
Cell: a = 6.929 Å, b = 10.751 Å, c = 6.589 Å
Cu ×4 at 0.7500 0.7500 0.2500; neighbours 6 F at 1.84–2.14 Å
As ×4 at 0.5000 0.5000 0.5000; neighbours 6 F at 1.69–1.74 Å
F ×4 at 0.5000 0.7500 0.1566; neighbours 2 Cu at 1.84 Å
F ×8 at 0.0000 0.9770 0.7465; neighbours 1 As at 1.69 Å
F ×16 at 0.1778 0.6136 0.0271; neighbours 1 As at 1.74 Å, 1 Cu at 2.14 Å
Volume 122.7 Å³ per formula unit, formation energy -442 kcal/mol

### OsN2
Space group P1 (No. 1), 12 atoms in the conventional cell
Cell: a = 4.698 Å, b = 4.815 Å, c = 4.816 Å, α = 87.81 °, β = 82.84 °, γ = 82.69 °
Os ×1 at 0.5453 0.9765 0.4661; neighbours 7 N at 2.01–2.65 Å
Os ×1 at 0.9643 0.5314 0.5333; neighbours 6 N at 1.95–2.17 Å
Os ×1 at 0.5405 0.4655 0.9729; neighbours 6 N at 2.01–2.17 Å
Os ×1 at 0.9607 0.0284 0.0278; neighbours 6 N at 2.04–2.14 Å
N ×1 at 0.9322 0.4391 0.1294; neighbours 1 N at 1.44 Å, 3 Os at 2.04–2.06 Å
N ×1 at 0.3957 0.0707 0.8902; neighbours 1 N at 1.44 Å, 3 Os at 2.10–2.17 Å
N ×1 at 0.1180 0.9301 0.4234; neighbours 1 N at 1.42 Å, 4 Os at 2.08–2.65 Å
N ×1 at 0.5441 0.5672 0.5645; neighbours 1 N at 1.43 Å, 3 Os at 1.95–2.01 Å
N ×1 at 0.1035 0.6043 0.9354; neighbours 1 N at 1.44 Å, 3 Os at 2.10–2.17 Å
N ×1 at 0.5720 0.8768 0.0515; neighbours 1 N at 1.44 Å, 3 Os at 2.04–2.06 Å
N ×1 at 0.9233 0.1090 0.6058; neighbours 1 N at 1.42 Å, 3 Os at 2.08–2.15 Å
N ×1 at 0.4005 0.4010 0.3996; neighbours 1 N at 1.43 Å, 3 Os at 2.09 Å
Volume 26.8 Å³ per formula unit, formation energy 50 kcal/mol

### MnFeSi4
Space group P4/mmm (No. 123), 6 atoms in the conventional cell
Cell: a = 2.722 Å, c = 10.257 Å
Mn ×1 at 0.0000 0.0000 0.5000; neighbours 8 Si at 2.37 Å, 4 Mn at 2.72 Å
Fe ×1 at 0.0000 0.0000 0.0000; neighbours 8 Si at 2.38 Å, 4 Fe at 2.72 Å
Si ×2 at 0.5000 0.5000 0.3645; neighbours 1 Si at 2.34 Å, 4 Mn at 2.37 Å
Si ×2 at 0.5000 0.5000 0.8637; neighbours 1 Si at 2.34 Å, 4 Fe at 2.38 Å
Volume 76.0 Å³ per formula unit, formation energy -35 kcal/mol

### H6N2SO4
Space group P2_12_12_1 (No. 19), 52 atoms in the conventional cell
Cell: a = 7.461 Å, b = 7.872 Å, c = 9.159 Å
H ×4 at 0.5317 0.1914 0.4158; neighbours 1 O at 1.00 Å
H ×4 at 0.2213 0.5285 0.4207; neighbours 1 N at 1.04 Å
H ×4 at 0.0573 0.6549 0.2655; neighbours 1 N at 1.04 Å
H ×4 at 0.5289 0.5674 0.3332; neighbours 1 H at 0.74 Å
H ×4 at 0.5457 0.6604 0.3377; neighbours 1 H at 0.74 Å
H ×4 at 0.0769 0.8498 0.3678; neighbours 1 N at 1.04 Å
S ×4 at 0.8086 0.6726 0.0645; neighbours 4 O at 1.45–1.56 Å
N ×4 at 0.1071 0.7213 0.3555; neighbours 2 H at 1.04 Å, 1 N at 1.23 Å
N ×4 at 0.2028 0.6552 0.4487; neighbours 1 H at 1.04 Å, 1 N at 1.23 Å
O ×4 at 0.9565 0.5637 0.1134; neighbours 1 S at 1.47 Å
O ×4 at 0.6448 0.5781 0.0416; neighbours 1 S at 1.45 Å
O ×4 at 0.7910 0.8195 0.1588; neighbours 1 S at 1.45 Å
O ×4 at 0.8576 0.7383 0.9085; neighbours 1 H at 1.00 Å, 1 S at 1.56 Å
Volume 134.5 Å³ per formula unit, formation energy -188 kcal/mol

* * *

Crystal structures (±0.7 kcal/mol per atom)

KSrBiWO6
Space group Pc (No. 7), 40 atoms in the conventional cell
Cell: a = 8.473 Å, b = 8.290 Å, c = 11.870 Å, β = 134.22 °
K ×2 at 0.4980 0.2515 0.5032
K ×2 at 0.9811 0.7521 0.4947
Sr ×2 at 0.4425 0.2444 0.9388
Sr ×2 at 0.9278 0.7501 0.9979
Bi ×2 at 0.9601 0.0079 0.2388
Bi ×2 at 0.4583 0.5070 0.7207
W ×2 at 0.9930 0.5036 0.7520
W ×2 at 0.4819 0.0008 0.2351
O ×2 at 0.2815 0.4573 0.9789
O ×2 at 0.7526 0.4912 0.0385
O ×2 at 0.3429 0.0313 0.0343
O ×2 at 0.6939 0.0152 0.9908
O ×2 at 0.8540 0.5326 0.8148
O ×2 at 0.7808 0.9645 0.8020
O ×2 at 0.2034 0.5514 0.2076
O ×2 at 0.2409 0.9624 0.2048
O ×2 at 0.0780 0.7092 0.7687
O ×2 at 0.5425 0.7820 0.2568
O ×2 at 0.5064 0.7730 0.7832
O ×2 at 0.9826 0.7376 0.2396
Volume 149.4 Å³ per formula unit, formation energy -515 kcal/mol

Co2Tb2I
Space group P6_3/mmc (No. 194), 10 atoms in the conventional cell
Cell: a = 3.959 Å, c = 16.716 Å
Tb ×4 at 0.0000 0.0000 0.1053
Co ×4 at 0.6667 0.3333 0.9981
I ×2 at 0.6667 0.3333 0.2500
Volume 113.5 Å³ per formula unit, formation energy -72 kcal/mol

CoSe2
Space group Fd-3m (No. 227), 48 atoms in the conventional cell, origin choice 2
Cell: a = 9.600 Å
Co ×16 at 0.0000 0.0000 0.0000
Se ×32 at 0.5041 0.2459 0.5041
Volume 55.3 Å³ per formula unit, formation energy -22 kcal/mol

Li2Cr2O7
Space group P-1 (No. 2), 44 atoms in the conventional cell
Cell: a = 6.471 Å, b = 6.503 Å, c = 13.059 Å, α = 81.52 °, β = 88.35 °, γ = 88.39 °
Li ×2 at 0.2327 0.6870 0.0761
Li ×2 at 0.8945 0.0388 0.1312
Li ×2 at 0.2093 0.3015 0.4123
Li ×2 at 0.5823 0.6343 0.3801
Cr ×2 at 0.3651 0.1760 0.0853
Cr ×2 at 0.7385 0.5655 0.1232
Cr ×2 at 0.0881 0.7924 0.3724
Cr ×2 at 0.7025 0.1614 0.4262
O ×2 at 0.5453 0.6953 0.0395
O ×2 at 0.1910 0.0107 0.0634
O ×2 at 0.8180 0.3520 0.0813
O ×2 at 0.2658 0.3555 0.1459
O ×2 at 0.5577 0.0556 0.1439
O ×2 at 0.9325 0.7183 0.1187
O ×2 at 0.6373 0.5302 0.2379
O ×2 at 0.0249 0.9394 0.2680
O ×2 at 0.2561 0.6133 0.3488
O ×2 at 0.6164 0.9830 0.3675
O ×2 at 0.8995 0.2745 0.3671
O ×2 at 0.5173 0.3308 0.4464
O ×2 at 0.2050 0.9599 0.4503
O ×2 at 0.8876 0.6829 0.4334
Volume 135.8 Å³ per formula unit, formation energy -468 kcal/mol

Mg3Mo2Si4O14
Space group Cc (No. 9), 92 atoms in the conventional cell
Cell: a = 16.996 Å, b = 7.512 Å, c = 9.686 Å, β = 123.15 °
Mg ×4 at 0.1793 0.8785 0.8980
Mg ×4 at 0.8253 0.9100 0.6027
Mg ×4 at 0.9927 0.3882 0.2416
Si ×4 at 0.8112 0.7155 0.2836
Si ×4 at 0.3780 0.1462 0.8998
Si ×4 at 0.6845 0.2212 0.2128
Si ×4 at 0.6203 0.8672 0.1031
Mo ×4 at 0.0020 0.8212 0.2677
Mo ×4 at 0.0010 0.0142 0.9830
O ×4 at 0.0706 0.7668 0.6688
O ×4 at 0.9247 0.0107 0.5833
O ×4 at 0.0513 0.4268 0.9158
O ×4 at 0.1028 0.1452 0.6878
O ×4 at 0.7826 0.2793 0.3814
O ×4 at 0.3830 0.6419 0.7852
O ×4 at 0.2116 0.7267 0.6211
O ×4 at 0.1581 0.4771 0.7427
O ×4 at 0.0962 0.9880 0.4286
O ×4 at 0.7065 0.2018 0.0718
O ×4 at 0.8442 0.5184 0.2670
O ×4 at 0.8004 0.7132 0.4379
O ×4 at 0.9479 0.5935 0.0890
O ×4 at 0.9261 0.7774 0.8275
Volume 258.9 Å³ per formula unit, formation energy -1464 kcal/mol

Cs7Cu6F19
Space group P2_1/c (No. 14), 64 atoms in the conventional cell
Cell: a = 11.387 Å, b = 6.220 Å, c = 15.752 Å, β = 97.80 °
Cs ×4 at 0.9463 0.5070 0.1525
Cs ×4 at 0.4054 0.4923 0.7917
Cs ×4 at 0.8417 0.4980 0.4343
Cs ×2 at 0.5000 0.5000 0.5000
Cu ×4 at 0.3294 0.4969 0.0130
Cu ×4 at 0.7276 0.4980 0.8223
Cu ×4 at 0.7706 0.0043 0.1540
F ×4 at 0.3634 0.3057 0.1107
F ×4 at 0.7243 0.7756 0.0748
F ×4 at 0.6404 0.2759 0.8655
F ×4 at 0.2919 0.7882 0.4305
F ×2 at 0.5000 0.0000 0.5000
F ×4 at 0.6194 0.5017 0.6924
F ×4 at 0.1868 0.2225 0.7202
F ×4 at 0.8147 0.3017 0.7548
F ×4 at 0.9246 0.4896 0.6260
F ×4 at 0.1697 0.5048 0.0443
Volume 552.7 Å³ per formula unit, formation energy -1783 kcal/mol

MgMo4O8
Space group P-1 (No. 2), 13 atoms in the conventional cell
Cell: a = 5.095 Å, b = 5.521 Å, c = 5.557 Å, α = 117.46 °, β = 90.66 °, γ = 90.02 °
Mg ×1 at 0.5000 0.0000 0.0000
Mo ×2 at 0.9973 0.7809 0.0122
Mo ×2 at 0.5119 0.2973 0.5364
O ×2 at 0.6757 0.8994 0.2718
O ×2 at 0.2052 0.1286 0.2539
O ×2 at 0.3069 0.6389 0.7549
O ×2 at 0.8155 0.4083 0.7917
Volume 138.7 Å³ per formula unit, formation energy -595 kcal/mol

LiCu5F12
Space group P1 (No. 1), 18 atoms in the conventional cell
Cell: a = 4.531 Å, b = 4.562 Å, c = 9.441 Å, α = 94.22 °, β = 90.55 °, γ = 90.81 °
Li ×1 at 0.9960 0.9983 0.0080
Cu ×1 at 0.0103 0.0013 0.3313
Cu ×1 at 0.0039 0.9783 0.6831
Cu ×1 at 0.4952 0.5076 0.1658
Cu ×1 at 0.5062 0.4825 0.5081
Cu ×1 at 0.4990 0.4902 0.8437
F ×1 at 0.8075 0.7756 0.5269
F ×1 at 0.8000 0.7977 0.1751
F ×1 at 0.7864 0.7788 0.8455
F ×1 at 0.3048 0.7062 0.3321
F ×1 at 0.3125 0.6672 0.6816
F ×1 at 0.2960 0.7002 0.9832
F ×1 at 0.6822 0.3151 0.9931
F ×1 at 0.7071 0.2882 0.3501
F ×1 at 0.6977 0.2764 0.6923
F ×1 at 0.2056 0.2148 0.1603
F ×1 at 0.2028 0.1922 0.8330
F ×1 at 0.2038 0.1908 0.5000
Volume 194.6 Å³ per formula unit, formation energy -793 kcal/mol